## Relaxed crystal structures (calculated, ±0.05 eV/atom)

TiAgAu2
Space group Fm-3m (No. 225), 16 atoms in the conventional cell
Cell: a = 6.425 Å
Ti ×4 at 0.5000 0.5000 0.5000
Ag ×4 at 0.5000 0.0000 0.5000
Au ×8 at 0.7500 0.2500 0.2500
Volume 66.3 Å³ per formula unit, formation energy -0.223 eV/atom
Same arrangement of atoms: Ta2VIr, BeCrFe2, Mg2TbCu, Mg2IrCd

---

ErCo9Si2
Space group I4_1/amd (No. 141), 48 atoms in the conventional cell, origin choice 2
Cell: a = 9.626 Å, c = 6.253 Å
Er ×4 at 0.0000 0.2500 0.3750
Co ×4 at 0.0000 0.7500 0.1250
Co ×32 at 0.8770 0.4556 0.6837
Si ×8 at 0.2500 0.7500 0.2500
Volume 144.8 Å³ per formula unit, formation energy -0.285 eV/atom
Same arrangement of atoms: TbCo9Si2

---

Mg6ZnSiO8
Space group Cm (No. 8), 32 atoms in the conventional cell
Cell: a = 5.996 Å, b = 6.184 Å, c = 8.374 Å, β = 90.03 °
Mg ×2 at 0.0069 0.5000 1.0000
Mg ×2 at 0.0281 0.5000 0.4998
Mg ×4 at 0.7554 0.2501 0.7518
Mg ×4 at 0.7561 0.2501 0.2490
Zn ×2 at 0.5078 0.5000 0.9998
Si ×2 at 0.5046 0.5000 0.5101
O ×2 at 0.5092 0.5000 0.7519
O ×2 at 0.5101 0.5000 0.2375
O ×2 at 0.0060 0.5000 0.7473
O ×2 at 0.0065 0.5000 0.2528
O ×4 at 0.7580 0.2488 0.9974
O ×4 at 0.1910 0.7990 0.5023
Volume 155.3 Å³ per formula unit, formation energy -2.656 eV/atom

## Relaxed crystal structures (±0.03 eV/atom)

LiMn2B2O6
Space group P1 (No. 1), 66 atoms in the conventional cell
Cell: a = 8.944 Å, b = 8.961 Å, c = 10.011 Å, α = 89.68 °, β = 88.32 °, γ = 60.14 °
Li: neighbours 4 O at 1.85–2.22 Å
Mn: neighbours 5 to 6 O at 1.87–2.68 Å
B: neighbours 3 O at 1.32–1.42 Å
O: neighbours 1 B at 1.32–1.42 Å, 1 to 2 Mn at 1.87–2.68 Å, 0 to 1 Li at 1.85–2.22 Å
Volume 115.9 Å³ per formula unit, formation energy -2.374 eV/atom

RbSnF3
Space group P2_1/c (No. 14), 80 atoms in the conventional cell
Cell: a = 8.127 Å, b = 13.489 Å, c = 14.653 Å, β = 97.94 °
Rb ×4 at 0.5630 0.5221 0.1314; neighbours 9 F at 2.82–3.03 Å
Rb ×4 at 0.0734 0.4885 0.1302; neighbours 9 F at 2.79–3.24 Å
Rb ×4 at 0.0002 0.2342 0.2506; neighbours 8 F at 2.77–3.35 Å
Rb ×4 at 0.4906 0.7639 0.2458; neighbours 8 F at 2.72–3.30 Å
Sn ×4 at 0.2701 0.7292 0.9832; neighbours 4 F at 2.00–2.39 Å
Sn ×4 at 0.7644 0.7483 0.9988; neighbours 4 F at 2.02–2.42 Å
Sn ×4 at 0.1766 0.9877 0.1349; neighbours 4 F at 2.05–2.23 Å
Sn ×4 at 0.6778 0.0033 0.1312; neighbours 4 F at 2.03–2.24 Å
F ×4 at 0.1938 0.7520 0.1059; neighbours 1 Sn at 2.00 Å, 2 Rb at 2.81–2.95 Å
F ×4 at 0.5108 0.7166 0.0638; neighbours 2 Sn at 2.15–2.42 Å, 2 Rb at 2.77–2.82 Å
F ×4 at 0.2617 0.5804 0.0007; neighbours 1 Sn at 2.03 Å, 4 Rb at 2.88–3.24 Å
F ×4 at 0.9792 0.7035 0.9379; neighbours 2 Sn at 2.15–2.39 Å, 2 Rb at 2.79–2.91 Å
F ×4 at 0.8364 0.6393 0.0901; neighbours 1 Sn at 2.02 Å, 3 Rb at 2.81–2.86 Å
F ×4 at 0.6465 0.6476 0.9098; neighbours 1 Sn at 2.03 Å, 3 Rb at 2.82–3.04 Å
F ×4 at 0.2627 0.1147 0.2015; neighbours 1 Sn at 2.05 Å, 3 Rb at 2.84–2.93 Å
F ×4 at 0.1775 0.9172 0.2591; neighbours 1 Sn at 2.05 Å, 4 Rb at 2.84–3.30 Å
F ×4 at 0.9424 0.0475 0.1744; neighbours 2 Sn at 2.22–2.24 Å, 2 Rb at 2.77–2.99 Å
F ×4 at 0.4438 0.9492 0.1735; neighbours 2 Sn at 2.20–2.23 Å, 2 Rb at 2.72–3.03 Å
F ×4 at 0.6715 0.0837 0.2485; neighbours 1 Sn at 2.04 Å, 4 Rb at 2.77–3.35 Å
F ×4 at 0.7629 0.8827 0.2068; neighbours 1 Sn at 2.03 Å, 3 Rb at 2.79–2.94 Å
Volume 99.4 Å³ per formula unit, formation energy -2.678 eV/atom